## Crystal structure (calculated, ±0.7 kcal/mol per atom)

Cs2HgAsBr6
Space group Fm-3m (No. 225), 40 atoms in the conventional cell
Cell: a = 10.973 Å
Cs ×8 at 0.7500 0.2500 0.7500; neighbours 12 Br at 3.88 Å
Hg ×4 at 0.5000 0.5000 0.0000; neighbours 6 Br at 2.84 Å
As ×4 at 0.5000 0.0000 0.0000; neighbours 6 Br at 2.64 Å
Br ×24 at 0.2409 0.5000 0.0000; neighbours 1 As at 2.64 Å, 1 Hg at 2.84 Å, 4 Cs at 3.88 Å
Volume 330.3 Å³ per formula unit, formation energy −253 kcal/mol
Same arrangement of atoms: K2NaAlCl6, Rb2NaVCl6, Cs2NaCeI6, Ca2BiWO6